Crystal structures (calculated, ±0.07 eV per atom)

### BaZnMn4O8
Space group P-31m (No. 162), 14 atoms in the conventional cell
Cell: a = 5.368 Å, c = 7.084 Å
Ba ×1 at 0.0000 0.0000 0.0000; neighbours 12 O at 2.83–3.10 Å
Mn ×4 at 0.3333 0.6667 0.7387; neighbours 4 O at 1.85–1.89 Å
Zn ×1 at 0.0000 0.0000 0.5000; neighbours 6 O at 2.11 Å
O ×6 at 0.3141 0.3141 0.6799; neighbours 2 Mn at 1.89 Å, 1 Zn at 2.11 Å, 1 Ba at 2.83 Å
O ×2 at 0.3333 0.6667 0.0000; neighbours 2 Mn at 1.85 Å, 3 Ba at 3.10 Å
Volume 176.8 Å³ per formula unit, formation energy -27.15 eV per formula unit
Same arrangement of atoms: BaZnV4O8, BaCaMn4O8, BaCaV4O8, BaCaCr4O8

---

### Ba4NiTa10O30
Space group P1 (No. 1), 45 atoms in the conventional cell
Cell: a = 7.777 Å, b = 9.839 Å, c = 9.909 Å, α = 61.97 °, β = 66.93 °, γ = 66.78 °
Ba ×1 at 0.4578 0.0492 0.0372; neighbours 14 O at 2.70–3.60 Å
Ba ×1 at 0.9510 0.0298 0.0715; neighbours 13 O at 2.66–3.40 Å
Ba ×1 at 0.5421 0.4454 0.4729; neighbours 14 O at 2.76–3.53 Å
Ba ×1 at 0.0537 0.4630 0.4323; neighbours 15 O at 2.65–3.62 Å
Ta ×1 at 0.1359 0.8066 0.4384; neighbours 6 O at 1.91–2.08 Å
Ta ×1 at 0.6346 0.8088 0.4397; neighbours 6 O at 1.90–2.08 Å
Ta ×1 at 0.6297 0.4339 0.8081; neighbours 6 O at 1.90–2.06 Å
Ta ×1 at 0.1264 0.4340 0.8075; neighbours 6 O at 1.90–2.06 Å
Ta ×1 at 0.0056 0.2524 0.2514; neighbours 6 O at 1.90–2.02 Å
Ta ×1 at 0.5048 0.2500 0.2519; neighbours 6 O at 1.91–2.02 Å
Ta ×1 at 0.8896 0.0576 0.6915; neighbours 6 O at 1.89–2.10 Å
Ta ×1 at 0.3860 0.0536 0.6915; neighbours 6 O at 1.88–2.10 Å
Ta ×1 at 0.8707 0.6914 0.0607; neighbours 6 O at 1.92–2.07 Å
Ta ×1 at 0.3750 0.6910 0.0611; neighbours 6 O at 1.92–2.06 Å
Ni ×1 at 0.2602 0.7232 0.7580; neighbours 5 O at 2.03–2.20 Å
O ×1 at 0.5581 0.0284 0.2887; neighbours 2 Ta at 1.93–1.98 Å, 2 Ba at 2.79–2.97 Å
O ×1 at 0.1184 0.0283 0.2884; neighbours 2 Ta at 1.93–1.97 Å, 2 Ba at 2.83–2.91 Å
O ×1 at 0.5688 0.2884 0.0262; neighbours 2 Ta at 1.94–1.97 Å, 2 Ba at 2.75–3.09 Å
O ×1 at 0.1116 0.2867 0.0255; neighbours 2 Ta at 1.94–1.97 Å, 2 Ba at 2.78–3.02 Å
O ×1 at 0.7044 0.2560 0.7500; neighbours 2 Ta at 1.90–2.10 Å, 3 Ba at 2.94–3.62 Å
O ×1 at 0.2863 0.2563 0.7492; neighbours 2 Ta at 1.90–2.10 Å, 3 Ba at 2.96–3.58 Å
O ×1 at 0.7698 0.7561 0.2542; neighbours 2 Ta at 1.93–2.07 Å, 4 Ba at 2.99–3.49 Å
O ×1 at 0.2165 0.7558 0.2537; neighbours 2 Ta at 1.92–2.06 Å, 4 Ba at 2.96–3.53 Å
O ×1 at 0.8907 0.2152 0.4773; neighbours 2 Ta at 1.95 Å, 2 Ba at 2.76–2.95 Å
O ×1 at 0.4096 0.2163 0.4771; neighbours 2 Ta at 1.96 Å, 2 Ba at 2.80–2.90 Å
O ×1 at 0.8717 0.4791 0.2207; neighbours 2 Ta at 1.94–1.98 Å, 2 Ba at 2.79–2.88 Å
O ×1 at 0.4237 0.4792 0.2205; neighbours 2 Ta at 1.93–1.99 Å, 2 Ba at 2.83 Å
O ×1 at 0.8353 0.9255 0.9218; neighbours 2 Ta at 1.99–2.02 Å, 2 Ba at 2.70 Å
O ×1 at 0.3132 0.9256 0.9215; neighbours 2 Ta at 1.99–2.03 Å, 2 Ba at 2.66–2.73 Å
O ×1 at 0.6319 0.0334 0.7011; neighbours 2 Ta at 1.88–2.07 Å, 2 Ba at 3.12–3.53 Å
O ×1 at 0.0947 0.1025 0.7073; neighbours 2 Ta at 1.89–2.08 Å, 2 Ba at 3.14–3.29 Å
O ×1 at 0.6024 0.7268 0.0645; neighbours 2 Ta at 1.95 Å, 1 Ba at 2.83 Å
O ×1 at 0.1164 0.6947 0.0690; neighbours 2 Ta at 1.96 Å, 2 Ba at 3.04–3.19 Å
O ×1 at 0.1375 0.5831 0.5815; neighbours 2 Ta at 1.98–2.01 Å, 2 Ba at 2.65–2.87 Å
O ×1 at 0.6941 0.5823 0.5812; neighbours 2 Ta at 1.98–2.01 Å, 2 Ba at 2.68–2.82 Å
O ×1 at 0.8550 0.8419 0.4468; neighbours 2 Ta at 1.90–2.05 Å, 2 Ba at 3.20–3.48 Å
O ×1 at 0.3974 0.7651 0.4379; neighbours 2 Ta at 1.91–2.06 Å, 2 Ba at 2.79–3.60 Å
O ×1 at 0.8809 0.4166 0.8178; neighbours 2 Ta at 1.93 Å, 2 Ba at 3.38–3.40 Å
O ×1 at 0.3681 0.4966 0.7637; neighbours 1 Ni at 2.03 Å, 2 Ta at 2.03 Å, 1 Ba at 2.86 Å
O ×1 at 0.0562 0.8812 0.6243; neighbours 2 Ta at 1.94–2.08 Å, 1 Ni at 2.11 Å
O ×1 at 0.4402 0.8808 0.6234; neighbours 2 Ta at 1.95–2.08 Å, 1 Ni at 2.11 Å
O ×1 at 0.4769 0.6177 0.8890; neighbours 2 Ta at 1.92–2.06 Å, 1 Ni at 2.16 Å
O ×1 at 0.0127 0.6169 0.8898; neighbours 2 Ta at 1.92–2.06 Å, 1 Ni at 2.20 Å
O ×1 at 0.2300 0.2811 0.2568; neighbours 2 Ta at 1.90–2.02 Å, 2 Ba at 2.69–3.40 Å
O ×1 at 0.7638 0.2328 0.2378; neighbours 2 Ta at 1.91–2.02 Å, 2 Ba at 2.78–3.37 Å
Volume 594.9 Å³ per formula unit, formation energy -141.75 eV per formula unit

---

### Ho3Th
Space group P6_3/mmc (No. 194), 8 atoms in the conventional cell
Cell: a = 7.097 Å, c = 5.671 Å
Ho ×6 at 0.3330 0.1665 0.7500; neighbours 8 Ho at 3.50–3.55 Å, 4 Th at 3.50–3.55 Å
Th ×2 at 0.6667 0.3333 0.2500; neighbours 12 Ho at 3.50–3.55 Å, 6 Th at 4.98 Å
Volume 123.7 Å³ per formula unit, formation energy 0.05 eV per formula unit
Same arrangement of atoms: LaPm3, LaPu3, MnCo3, Tm3Th

---

### Na2TiCl4
Space group Pbam (No. 55), 14 atoms in the conventional cell
Cell: a = 6.848 Å, b = 11.864 Å, c = 3.827 Å
Na ×4 at 0.9169 0.3194 0.5000; neighbours 7 Cl at 2.77–3.45 Å
Ti ×2 at 0.5000 0.5000 0.0000; neighbours 6 Cl at 2.52–2.58 Å
Cl ×4 at 0.7591 0.0432 0.5000; neighbours 2 Ti at 2.58 Å, 3 Na at 2.85–3.45 Å
Cl ×4 at 0.3743 0.6999 0.0000; neighbours 1 Ti at 2.52 Å, 4 Na at 2.77 Å
Volume 155.5 Å³ per formula unit, formation energy -13.75 eV per formula unit